## Relaxed crystal structures (calculated, from a machine-learned potential, ±5 kJ/mol per atom)

### ZnCu2N2
Space group P-4m2 (No. 115), 5 atoms in the conventional cell
Cell: a = 3.554 Å, c = 5.147 Å
Zn ×1 at 0.5000 0.5000 0.0000; neighbours 4 N at 2.09 Å
Cu ×2 at 0.0000 0.0000 0.7237; neighbours 2 N at 1.81 Å, 1 Cu at 2.30 Å
N ×2 at 0.0000 0.5000 0.2129; neighbours 2 Cu at 1.81 Å, 2 Zn at 2.09 Å
Volume 65.0 Å³ per formula unit, formation energy 351 kJ/mol

---

### Zn2CuN2
Space group C2/m (No. 12), 20 atoms in the conventional cell
Cell: a = 11.074 Å, b = 3.543 Å, c = 7.366 Å, β = 120.63 °
Zn ×4 at 0.3434 0.0000 0.5032; neighbours 4 N at 1.98–2.28 Å
Zn ×4 at 0.4188 0.5000 0.2302; neighbours 3 N at 1.98–1.99 Å
Cu ×4 at 0.1313 0.5000 0.1023; neighbours 3 N at 1.86–2.04 Å
N ×4 at 0.3038 0.5000 0.3654; neighbours 1 Cu at 1.91 Å, 4 Zn at 1.98–2.28 Å
N ×4 at 0.5156 0.0000 0.8095; neighbours 2 Cu at 1.86–2.04 Å, 3 Zn at 1.99–2.08 Å
Volume 62.2 Å³ per formula unit, formation energy 105 kJ/mol

---

### ZnCuN
Space group P-6m2 (No. 187), 3 atoms in the conventional cell
Cell: a = 3.473 Å, c = 3.740 Å
Zn ×1 at 0.0000 0.0000 0.0000; neighbours 3 N at 2.01 Å
Cu ×1 at 0.3333 0.6667 0.5000; neighbours 2 N at 1.87 Å
N ×1 at 0.3333 0.6667 0.0000; neighbours 2 Cu at 1.87 Å, 3 Zn at 2.01 Å
Volume 39.1 Å³ per formula unit, formation energy 21 kJ/mol